Mixtures of solids and their lowest-energy products at 0 K (computed)

ScF3 + TbF3: no products of lower energy found
InBr3 + EuBr3: no products of lower energy found
FeS + Ag: no products of lower energy found
TiI4 + BaI2: no products of lower energy found
CdF2 + GeF4: no products of lower energy found
ThSe2 + Ho2Se3: no products of lower energy found
BeBr2 + AsBr3: no products of lower energy found
CdO + 3 K2O → K6CdO4   -82 ± 18 kJ/mol

---

Crystal structures of ScOF (±0.5 kcal/mol)

A) P4/nmm, 32.7 Å³ per formula unit, relative energy 6.0 kcal/mol
   Sc: 4 O at 2.08 Å, 4 F at 2.33 Å
   O: 4 Sc at 2.08 Å
   F: 4 Sc at 2.33 Å
B) P2_1/c, 34.0 Å³ per formula unit, relative energy 0.0 kcal/mol
   Sc: 4 O at 2.06–2.13 Å, 3 F at 2.13–2.26 Å
   O: 4 Sc at 2.06–2.13 Å
   F: 3 Sc at 2.13–2.26 Å

---

Crystal structures of Na3ScF6 (±7 meV/atom)

1) P2_1/c, 128.5 Å³ per formula unit, relative energy 0 meV/atom; a = 5.535 Å, b = 5.768 Å, c = 9.683 Å, β = 123.7 °
   Na (0.779, 0.443, 0.261): 7 F at 2.28–2.73 Å
   Na (0.000, 0.500, 0.000): 6 F at 2.20–2.33 Å
   Sc (0.500, 0.500, 0.500): 6 F at 2.00–2.02 Å
   F (0.753, 0.786, 0.581): 1 Sc at 2.02 Å, 3 Na at 2.28–2.53 Å
   F (0.149, 0.679, 0.446): 1 Sc at 2.00 Å, 4 Na at 2.20–2.73 Å
   F (0.397, 0.930, 0.769): 1 Sc at 2.02 Å, 3 Na at 2.28–2.33 Å

2) Fm-3m, 141.6 Å³ per formula unit, relative energy 120 meV/atom; a = 8.275 Å
   Na (0.250, 0.250, 0.250): 12 F at 2.93 Å
   Na (0.000, 0.000, 0.000): 6 F at 2.15 Å
   Sc (0.000, 0.500, 0.000): 6 F at 1.99 Å
   F (0.740, 0.000, 0.000): 1 Sc at 1.99 Å, 5 Na at 2.15–2.93 Å

---

Reactions of solids, 0 K

2 ScF3 + Lu2O3 ⟶ Sc2O3 + 2 LuF3
Formation energies (kJ/mol): ScF3 -1653; Lu2O3 -1917; Sc2O3 -1923; LuF3 -1683.
ΔE = 1×(-1923) + 2×(-1683) − 2×(-1653) − 1×(-1917) = -66 ± 20 kJ/mol

Li2O + ZnSe ⟶ Li2Se + ZnO
Formation energies (kJ/mol): Li2O -601; ZnSe -178; Li2Se -421; ZnO -352.
ΔE = 1×(-421) + 1×(-352) − 1×(-601) − 1×(-178) = 6 ± 14 kJ/mol

3 BeBr2 + Sc2Te3 ⟶ 3 BeTe + 2 ScBr3
Formation energies (kJ/mol): BeBr2 -354.3; Sc2Te3 -690.5; BeTe -107.8; ScBr3 -711.1.
ΔE = 3×(-107.8) + 2×(-711.1) − 3×(-354.3) − 1×(-690.5) ≈ 8 ± 40 kJ/mol

3 CaSe + 2 ScI3 ⟶ 3 CaI2 + Sc2Se3
Formation energies (kJ/mol): CaSe -446.6; ScI3 -501.3; CaI2 -537.3; Sc2Se3 -950.3.
ΔE = 3×(-537.3) + 1×(-950.3) − 3×(-446.6) − 2×(-501.3) ≈ -220 ± 40 kJ/mol

---

Numbers of F neighbours of Sc, 90 sites with F alone

neighbours  share
4           2%
5           4%
6           86%
7           6%
8           2%

---

Reactions of solids, 0 K

4 ScF3 + 3 ZrI4 -> 4 ScI3 + 3 ZrF4   82 ± 5 kcal/mol
2 GaCl3 + Sc2O3 -> Ga2O3 + 2 ScCl3   -8 ± 5 kcal/mol
4 LiBr + ZrO2 -> 2 Li2O + ZrBr4   139 ± 4 kcal/mol
Na2Se + BaO -> Na2O + BaSe   10 ± 3 kcal/mol
3 BaO + Ga2Te3 -> 3 BaTe + Ga2O3   -110 ± 8 kcal/mol
Ga2Se3 + Lu2Te3 -> Ga2Te3 + Lu2Se3   -24 ± 7 kcal/mol
2 K2S + ZrI4 -> 4 KI + ZrS2   -142 ± 6 kcal/mol
2 AgF + CaO -> Ag2O + CaF2   -54 ± 2 kcal/mol
2 RbF + BeTe -> Rb2Te + BeF2   -36 ± 4 kcal/mol
Sc2O3 + 2 YI3 -> 2 ScI3 + Y2O3   62 ± 5 kcal/mol

---

Crystal structures of ScF3 (±0.6 kcal/mol)

A) Pm-3m, 64.9 Å³ per formula unit, relative energy 0.0 kcal/mol; a = 4.018 Å
   Sc (0.500, 0.500, 0.500): 6 F at 2.01 Å
   F (0.000, 0.500, 0.500): 2 Sc at 2.01 Å
B) Pnma, 41.9 Å³ per formula unit, relative energy 3.8 kcal/mol; a = 5.517 Å, b = 6.551 Å, c = 4.638 Å
   Sc (0.633, 0.750, 0.966): 8 F at 1.98–2.28 Å
   F (0.161, 0.433, 0.334): 3 Sc at 2.11–2.28 Å
   F (0.543, 0.250, 0.654): 2 Sc at 1.98–2.02 Å
C) R-3c, 64.5 Å³ per formula unit, relative energy 0.0 kcal/mol; a = 5.670 Å, c = 13.905 Å
   Sc (0.333, 0.667, 0.167): 6 F at 2.01 Å
   F (0.477, 0.477, 0.250): 2 Sc at 2.01 Å

---

Reactions of solids, 0 K

ScF3 + LaN → ScN + LaF3   -2.20 ± 0.2 eV
Cs2O + SrF2 → 2 CsF + SrO   -1.38 ± 0.1 eV
MgSe + BaF2 → MgF2 + BaSe   -0.85 ± 0.15 eV

---

ScF3 + YCl3 = ScCl3 + YF3   -0.15 ± 0.06 eV
2 AgF + ZnCl2 = 2 AgCl + ZnF2   -2.06 ± 0.05 eV
3 BaCl2 + 2 ScBr3 = 3 BaBr2 + 2 ScCl3   -1.32 ± 0.12 eV
MgI2 + CdO = MgO + CdI2   -1.92 ± 0.08 eV
Li2Te + MgF2 = 2 LiF + MgTe   0.29 ± 0.18 eV
2 BeBr2 + HfTe2 = 2 BeTe + HfBr4   0.74 ± 0.3 eV
3 KF + AlI3 = 3 KI + AlF3   -5.12 ± 0.07 eV
6 CsBr + Nd2S3 = 3 Cs2S + 2 NdBr3   8.31 ± 0.4 eV

---

4 ScF3 + 3 ZrSe2 -> 2 Sc2Se3 + 3 ZrF4
Formation energies (kcal/mol): ScF3 −395.0; ZrSe2 −105.2; Sc2Se3 −227.1; ZrF4 −458.6.
ΔE = 2×(−227.1) + 3×(−458.6) − 4×(−395.0) − 3×(−105.2) ≈ 66 ± 17 kcal/mol

4 LaCl3 + 3 HfF4 -> 4 LaF3 + 3 HfCl4
Formation energies (kcal/mol): LaCl3 −257; HfF4 −464; LaF3 −412; HfCl4 −240.
ΔE = 4×(−412) + 3×(−240) − 4×(−257) − 3×(−464) = 52 ± 5 kcal/mol

Nd2Te3 + 2 LuBr3 -> 2 NdBr3 + Lu2Te3
Formation energies (kcal/mol): Nd2Te3 −198.7; LuBr3 −183.6; NdBr3 −201.2; Lu2Te3 −181.9.
ΔE = 2×(−201.2) + 1×(−181.9) − 1×(−198.7) − 2×(−183.6) ≈ −18 ± 9 kcal/mol